Crystal structures (calculated, ±5 kJ/mol per atom)

### MgMo3WTe2Se4S2
Space group P1 (No. 1), 13 atoms in the conventional cell
Cell: a = 3.299 Å, b = 3.299 Å, c = 37.941 Å, α = 88.84 °, β = 88.25 °, γ = 60.00 °
Mg ×1 at 0.2321 0.2181 0.1896
Te ×1 at 0.0717 0.1834 0.6970
Te ×1 at 0.1030 0.1908 0.5976
Mo ×1 at 0.5990 0.5677 0.0715
Mo ×1 at 0.1420 0.1978 0.4737
Mo ×1 at 0.7540 0.8538 0.6474
W ×1 at 0.8623 0.8735 0.3096
Se ×1 at 0.1818 0.2035 0.3536
Se ×1 at 0.2793 0.2377 0.0278
Se ×1 at 0.2519 0.2310 0.1153
Se ×1 at 0.2094 0.2101 0.2657
S ×1 at 0.8212 0.8675 0.4338
S ×1 at 0.7961 0.8615 0.5137
Volume 357.4 Å³ per formula unit, formation energy -688 kJ/mol

### Mg14CoVO16
Space group Pmmm (No. 47), 32 atoms in the conventional cell
Cell: a = 4.199 Å, b = 8.398 Å, c = 8.399 Å
Mg ×1 at 0.0000 0.0000 0.5000
Mg ×1 at 0.0000 0.0000 0.0000
Mg ×2 at 0.5000 0.5000 0.7485
Mg ×2 at 0.5000 0.0000 0.7497
Mg ×2 at 0.5000 0.7500 0.5000
Mg ×2 at 0.5000 0.7512 0.0000
Mg ×4 at 0.0000 0.7506 0.7490
V ×1 at 0.0000 0.5000 0.0000
Co ×1 at 0.0000 0.5000 0.5000
O ×2 at 0.0000 0.7541 0.5000
O ×2 at 0.0000 0.7539 0.0000
O ×4 at 0.5000 0.7493 0.7501
O ×1 at 0.5000 0.5000 0.5000
O ×1 at 0.5000 0.5000 0.0000
O ×1 at 0.5000 0.0000 0.5000
O ×1 at 0.5000 0.0000 0.0000
O ×2 at 0.0000 0.5000 0.7487
O ×2 at 0.0000 0.0000 0.7501
Volume 296.1 Å³ per formula unit, formation energy -9081 kJ/mol

### IrB2Cl
Space group Amm2 (No. 38), 8 atoms in the conventional cell
Cell: a = 5.084 Å, b = 3.130 Å, c = 7.280 Å
B ×2 at 0.0000 0.0000 0.5822
B ×2 at 0.0000 0.5000 0.6689
Ir ×2 at 0.0000 0.0000 0.8757
Cl ×2 at 0.5000 0.0000 0.8730
Volume 57.9 Å³ per formula unit, formation energy 55 kJ/mol

### TaRhP
Space group Pnma (No. 62), 12 atoms in the conventional cell
Cell: a = 6.246 Å, b = 3.730 Å, c = 7.164 Å
Ta ×4 at 0.0305 0.2500 0.6678
P ×4 at 0.7628 0.2500 0.1260
Rh ×4 at 0.1479 0.2500 0.0636
Volume 41.7 Å³ per formula unit, formation energy -254 kJ/mol